# Mixtures of solids and their lowest-energy products at 0 K (computed)

MoO3 + Au: no products of lower energy found
SiI4 + YI3: no products of lower energy found
Cs2Te + Gd2Te3: no products of lower energy found
In2Se3 + PuSe2: no products of lower energy found
HgO + PbO2: no products of lower energy found
12 PbSe + 7 U → 12 Pb + U7Se12   -19.17 ± 1.2 eV


# AMoO2 in I-4m2 (No. 119): A = La, Ce, Nd and Eu (±0.03 eV per atom)

- LaMoO2: a 6.205 Å, c 12.295 Å, volume per formula unit 59.2 Å³, A–O distance 2.46 Å, formation energy -8.10 eV per formula unit
- CeMoO2: a 6.143 Å, c 12.052 Å, volume per formula unit 56.8 Å³, A–O distance 2.41 Å, formation energy -8.42 eV per formula unit
- NdMoO2: a 6.115 Å, c 12.008 Å, volume per formula unit 56.1 Å³, A–O distance 2.39 Å, formation energy -8.38 eV per formula unit
- EuMoO2: a 6.130 Å, c 12.177 Å, volume per formula unit 57.2 Å³, A–O distance 2.44 Å, formation energy -7.93 eV per formula unit


# Reactions of solids, 0 K

MoO3 + Y2O3 → Y2MoO6   -1.20 ± 0.15 eV
3 Rb2O + 2 TeO3 → Rb6Te2O9   -9.84 ± 0.5 eV
In2S3 + 2 BaS → Ba2In2S5   -0.85 ± 0.2 eV
2 KF + TbF3 → K2TbF5   -0.41 ± 0.06 eV


# Average Li voltages between lowest structures, 0 K (±0.14 V)

composition without Li,step,Li per unit of it,voltage against Li metal (V)
MoP2O8,MoP2O8 to LiMoP2O8,0 to 1,3.91
MoP2O8,LiMoP2O8 to Li3MoP2O8,1 to 3,2.92
MoP4O12,MoP4O12 to LiMoP4O12,0 to 1,4.34